Crystal structures (computed, machine-learned potential, ±5 kJ/mol per atom)

AgN
Space group Cmce (No. 64), 16 atoms in the conventional cell
Cell: a = 5.811 Å, b = 5.992 Å, c = 6.089 Å
Ag ×8 at 0.5000 0.1753 0.8342; neighbours 4 N at 2.13–2.16 Å
N ×8 at 0.7500 0.9216 0.7500; neighbours 4 Ag at 2.13–2.16 Å
Volume 26.5 Å³ per formula unit, formation energy 366 kJ/mol

K2LiAuF6
Space group Fm-3m (No. 225), 40 atoms in the conventional cell
Cell: a = 8.175 Å
K ×8 at 0.2500 0.2500 0.7500; neighbours 12 F at 2.89 Å
Li ×4 at 0.0000 0.0000 0.5000; neighbours 6 F at 2.01 Å
Au ×4 at 0.0000 0.0000 0.0000; neighbours 6 F at 2.08 Å
F ×24 at 0.7546 0.0000 0.5000; neighbours 1 Li at 2.01 Å, 1 Au at 2.08 Å, 4 K at 2.89 Å
Volume 136.6 Å³ per formula unit, formation energy -2144 kJ/mol
Same arrangement of atoms: NaSr2IO6, Ba2YbPaO6, K2HgInBr6, K2AgErCl6

Ba2FeO4
Space group P2_1/c (No. 14), 28 atoms in the conventional cell
Cell: a = 6.073 Å, b = 7.634 Å, c = 11.415 Å, β = 118.47 °
Ba ×4 at 0.6769 0.1514 0.9198; neighbours 11 O at 2.63–3.59 Å
Ba ×4 at 0.0293 0.4947 0.8052; neighbours 9 O at 2.65–3.60 Å
Fe ×4 at 0.3410 0.2774 0.0832; neighbours 4 O at 1.77–1.80 Å
O ×4 at 0.3147 0.9944 0.6012; neighbours 1 Fe at 1.77 Å, 5 Ba at 2.63–3.60 Å
O ×4 at 0.3314 0.7616 0.8376; neighbours 1 Fe at 1.77 Å, 5 Ba at 2.65–3.50 Å
O ×4 at 0.8694 0.8135 0.8659; neighbours 1 Fe at 1.78 Å, 5 Ba at 2.69–3.59 Å
O ×4 at 0.7622 0.8364 0.0724; neighbours 1 Fe at 1.80 Å, 5 Ba at 2.69–3.37 Å
Volume 116.3 Å³ per formula unit, formation energy -1648 kJ/mol

Pb3Re3O10
Space group I4_1/amd (No. 141), 128 atoms in the conventional cell, origin choice 2
Cell: a = 7.348 Å, c = 31.328 Å
Re ×16 at 0.0000 0.5014 0.6675; neighbours 6 O at 1.97–2.00 Å
Re ×8 at 0.5000 0.5000 0.5000; neighbours 6 O at 1.91–1.97 Å
Pb ×16 at 0.2482 0.2500 0.5876; neighbours 7 O at 2.16–2.89 Å
Pb ×8 at 0.7500 0.7500 0.7500; neighbours 8 O at 2.42–2.66 Å
O ×32 at 0.8023 0.4416 0.7076; neighbours 2 Re at 1.97 Å, 2 Pb at 2.66–2.67 Å
O ×8 at 0.0000 0.7500 0.8005; neighbours 4 Pb at 2.16–2.42 Å
O ×16 at 0.3084 0.5584 0.8750; neighbours 2 Re at 1.98 Å, 2 Pb at 2.58 Å
O ×8 at 0.5000 0.7500 0.8093; neighbours 2 Re at 1.97 Å, 2 Pb at 2.61 Å
O ×8 at 0.5000 0.7500 0.4832; neighbours 2 Re at 1.91 Å, 2 Pb at 2.89 Å
O ×8 at 0.5000 0.2500 0.3927; neighbours 2 Re at 2.00 Å, 2 Pb at 2.51 Å
Volume 211.4 Å³ per formula unit, formation energy -2183 kJ/mol
Same arrangement of atoms: Tl3Os3O10